## Relaxed crystal structure (computed, ±0.7 kcal/mol per atom)

NiP6N4O22
Space group P2_1/c (No. 14), 66 atoms in the conventional cell
Cell: a = 9.847 Å, b = 13.772 Å, c = 7.444 Å, β = 109.99 °
Ni ×2 at 0.5000 0.5000 0.0000; neighbours 6 O at 1.94–2.27 Å
P ×4 at 0.3512 0.1268 0.7540; neighbours 4 O at 1.45–1.65 Å
P ×4 at 0.0522 0.1025 0.7547; neighbours 4 O at 1.44–1.61 Å
P ×4 at 0.2907 0.0534 0.0807; neighbours 4 O at 1.45–1.62 Å
N ×4 at 0.9160 0.7852 0.6928; neighbours 1 O at 1.34 Å
N ×4 at 0.7935 0.3766 0.4578; neighbours 1 O at 1.33 Å
O ×4 at 0.4220 0.0448 0.6919; neighbours 1 P at 1.48 Å, 1 Ni at 1.94 Å
O ×4 at 0.3857 0.1046 0.9836; neighbours 2 P at 1.54–1.65 Å
O ×4 at 0.1788 0.1010 0.6757; neighbours 2 P at 1.55–1.63 Å
O ×4 at 0.3767 0.2283 0.7258; neighbours 1 P at 1.45 Å
O ×4 at 0.9919 0.2121 0.7333; neighbours 1 N at 1.34 Å, 1 P at 1.61 Å
O ×4 at 0.3348 0.4427 0.7877; neighbours 1 P at 1.45 Å, 1 Ni at 2.00 Å
O ×4 at 0.9359 0.0348 0.6745; neighbours 1 P at 1.44 Å
O ×4 at 0.7166 0.4449 0.5070; neighbours 1 N at 1.33 Å, 1 P at 1.62 Å
O ×4 at 0.1328 0.0936 0.9820; neighbours 2 P at 1.58–1.61 Å
O ×4 at 0.6218 0.1408 0.5109; neighbours 1 O at 1.20 Å, 1 Ni at 2.27 Å
O ×4 at 0.6705 0.3400 0.8873; neighbours 1 O at 1.20 Å
Volume 474.3 Å³ per formula unit, formation energy -821 kcal/mol


NiN2S2O14
Space group P2_1/c (No. 14), 38 atoms in the conventional cell
Cell: a = 6.248 Å, b = 12.718 Å, c = 8.287 Å, β = 116.45 °
Ni ×2; neighbours 6 O at 1.80–2.32 Å
S ×4; neighbours 3 O at 1.42 Å
N ×4; neighbours 1 O at 1.14 Å
O ×4; neighbours 1 S at 1.42 Å
O ×4; neighbours 1 N at 1.14 Å
O ×4; neighbours 1 S at 1.42 Å
O ×4; neighbours 1 S at 1.42 Å
O ×4; neighbours 2 O at 1.37 Å, 1 Ni at 2.32 Å
O ×4; neighbours 1 O at 1.38 Å, 1 Ni at 1.80 Å
O ×4; neighbours 1 O at 1.37 Å, 1 Ni at 1.80 Å
Volume 294.8 Å³ per formula unit, formation energy -156 kcal/mol